Reactions of solids, 0 K (calculated)

BeCl2 + CaTe = BeTe + CaCl2   -10 ± 3 kcal/mol
2 Lu2Se3 + 3 HfF4 = 4 LuF3 + 3 HfSe2   -47 ± 17 kcal/mol
2 KCl + SrBr2 = 2 KBr + SrCl2   -7 ± 1.2 kcal/mol
6 LiI + Lu2O3 = 3 Li2O + 2 LuI3   151 ± 7 kcal/mol
3 MgTe + Al2Se3 = 3 MgSe + Al2Te3   -6 ± 8 kcal/mol
Na2Se + CdF2 = 2 NaF + CdSe   -54 ± 4 kcal/mol
K2O + MgS = K2S + MgO   -67 ± 3 kcal/mol
K2S + CaF2 = 2 KF + CaS   -4 ± 3 kcal/mol
3 MgF2 + 2 YBr3 = 3 MgBr2 + 2 YF3   11 ± 3 kcal/mol
3 SrTe + 2 AlN = Sr3N2 + Al2Te3   297 ± 8 kcal/mol


Crystal structures of BeCo2O4 (±1.1 kcal/mol)

a) Fd-3m, 56.0 Å³ per formula unit, relative energy 0.0 kcal/mol
   Be: 4 O at 1.69 Å
   Co: 6 O at 1.89 Å
   O: 1 Be at 1.69 Å, 3 Co at 1.89 Å
b) Pnma, 58.3 Å³ per formula unit, relative energy 14.9 kcal/mol
   Be: 3 O at 1.50–1.55 Å
   Co: 6 O at 1.86–1.96 Å
   Co: 6 O at 1.91–1.93 Å
   O: 4 Co at 1.91–1.96 Å
   O: 1 Be at 1.50 Å, 2 Co at 1.86 Å
   O: 1 Be at 1.53 Å, 3 Co at 1.92 Å
   O: 1 Be at 1.55 Å, 3 Co at 1.89 Å


BeCo2Z in Fm-3m (No. 225): Z = B, Al and Ga (±0.05 eV per atom)

compound,a (Å),formation energy (eV per formula unit)
BeCo2B,5.037,-1.13
BeCo2Al,5.473,-1.55
BeCo2Ga,5.495,-1.16


Crystal structures of Be2CoH6N2F8 (±7 meV/atom)

A) P1, 242.9 Å³ per formula unit, energy above the lowest 235 meV/atom
   Be: 3 to 4 F at 1.44–1.71 Å
   Co: 5 H at 1.48–1.67 Å, 3 F at 1.98–2.36 Å
   H: 0 to 1 Co at 1.48–1.67 Å, 0 to 1 F at 0.98 Å
   N: 1 F at 1.30–1.32 Å
   F: 0 to 1 N at 1.30–1.32 Å, 0 to 2 Be at 1.44–1.71 Å, 0 to 1 Co at 1.98–2.36 Å, 0 to 1 H at 0.98 Å
B) P2_1/c, 178.1 Å³ per formula unit, energy above the lowest 0 meV/atom
   Be: 3 F at 1.47–1.55 Å
   Co: 4 H at 1.94–2.05 Å, 4 F at 1.97–2.02 Å
   H: 0 to 1 Co at 1.94–2.05 Å, 0 to 1 N at 1.03 Å
   N: 1 H at 1.03 Å, 1 F at 1.34 Å
   F: 0 to 1 Be at 1.47–1.55 Å, 0 to 1 Co at 1.97–2.02 Å, 0 to 1 N at 1.34 Å